Crystal structures (computed, from a machine-learned potential, ±0.03 eV per atom)

Nd10S19
Space group P4_2/n (No. 86), 58 atoms in the conventional cell
Cell: a = 8.847 Å, c = 15.926 Å
Nd ×8; neighbours 9 S at 2.86–3.13 Å
Nd ×4; neighbours 9 S at 2.85–2.96 Å
Nd ×8; neighbours 8 S at 2.82–3.07 Å
S ×8; neighbours 5 Nd at 2.82–2.95 Å
S ×4; neighbours 5 Nd at 2.86–2.92 Å
S ×8; neighbours 1 S at 2.13 Å, 4 Nd at 2.87–3.08 Å
S ×8; neighbours 5 Nd at 2.82–2.97 Å
S ×8; neighbours 1 S at 2.13 Å, 4 Nd at 2.84–3.13 Å
S ×2; neighbours 4 Nd at 2.88 Å
Volume 623.3 Å³ per formula unit, formation energy -62.00 eV per formula unit

LiBiP4O12
Space group Pbcn (No. 60), 72 atoms in the conventional cell
Cell: a = 12.263 Å, b = 8.578 Å, c = 10.316 Å
Li ×4; neighbours 4 O at 1.89–2.13 Å
Bi ×4; neighbours 6 O at 2.32 Å
P ×8; neighbours 4 O at 1.46–1.59 Å
P ×8; neighbours 4 O at 1.49–1.58 Å
O ×8; neighbours 1 P at 1.49 Å, 1 Bi at 2.34 Å
O ×8; neighbours 1 P at 1.51 Å, 1 Li at 2.13 Å, 1 Bi at 2.32 Å
O ×8; neighbours 2 P at 1.58 Å
O ×8; neighbours 2 P at 1.58 Å
O ×8; neighbours 1 P at 1.49 Å, 1 Bi at 2.32 Å
O ×8; neighbours 1 P at 1.46 Å, 1 Li at 1.89 Å
Volume 271.3 Å³ per formula unit, formation energy -41.23 eV per formula unit

Li2VO2F
Space group Cm (No. 8), 48 atoms in the conventional cell
Cell: a = 14.409 Å, b = 5.844 Å, c = 5.068 Å, β = 90.18 °
Li ×4; neighbours 3 O at 1.85–2.37 Å, 3 F at 1.94–2.27 Å
Li ×2; neighbours 3 O at 1.83–2.21 Å, 3 F at 2.07–2.36 Å
Li ×2; neighbours 3 F at 1.99–2.04 Å, 3 O at 2.12–2.20 Å
Li ×4; neighbours 4 O at 1.87–2.40 Å, 2 F at 2.05 Å
Li ×2; neighbours 3 F at 1.95–2.02 Å, 3 O at 2.19–2.23 Å
Li ×2; neighbours 4 O at 1.86–2.33 Å, 2 F at 2.04 Å
V ×4; neighbours 5 O at 1.98 Å, 1 F at 2.12 Å, 2 V at 2.81–2.87 Å
V ×2; neighbours 5 O at 1.98 Å, 1 F at 2.12 Å, 2 V at 2.87 Å
V ×2; neighbours 6 O at 2.00–2.02 Å
O ×4; neighbours 3 V at 1.98–2.02 Å, 3 Li at 2.21–2.26 Å
O ×2; neighbours 3 V at 1.98 Å, 3 Li at 2.12–2.40 Å
O ×2; neighbours 6 Li at 1.83–1.87 Å
O ×4; neighbours 3 V at 1.98–2.01 Å, 3 Li at 2.20–2.30 Å
O ×2; neighbours 3 V at 1.99–2.00 Å, 3 Li at 2.13–2.33 Å
O ×2; neighbours 3 V at 1.99–2.02 Å, 3 Li at 2.19–2.37 Å
F ×2; neighbours 6 Li at 1.94–2.05 Å
F ×4; neighbours 6 Li at 1.95–2.07 Å
F ×2; neighbours 3 V at 2.12 Å, 3 Li at 2.27–2.36 Å
Volume 53.3 Å³ per formula unit, formation energy -15.88 eV per formula unit

Ba2YBr7
Space group P2_1/c (No. 14), 40 atoms in the conventional cell
Cell: a = 7.310 Å, b = 11.682 Å, c = 16.609 Å, β = 114.79 °
Ba ×4; neighbours 9 Br at 3.19–3.50 Å
Ba ×4; neighbours 10 Br at 3.32–4.03 Å
Y ×4; neighbours 7 Br at 2.79–3.13 Å
Br ×4; neighbours 1 Y at 3.13 Å, 3 Ba at 3.32–4.03 Å
Br ×4; neighbours 1 Y at 2.83 Å, 3 Ba at 3.19–3.46 Å
Br ×4; neighbours 1 Y at 2.79 Å, 3 Ba at 3.43–3.64 Å
Br ×4; neighbours 1 Y at 2.85 Å, 3 Ba at 3.27–3.45 Å
Br ×4; neighbours 1 Y at 2.91 Å, 2 Ba at 3.21–3.33 Å
Br ×4; neighbours 1 Y at 2.83 Å, 2 Ba at 3.34–3.40 Å
Br ×4; neighbours 1 Y at 2.80 Å, 3 Ba at 3.35–3.50 Å
Volume 321.9 Å³ per formula unit, formation energy -23.76 eV per formula unit